## Relaxed crystal structures (computed, from a machine-learned potential, ±5 kJ/mol per atom)

### SiC
Space group P6_3mc (No. 186), 4 atoms in the conventional cell
Cell: a = 3.069 Å, c = 5.037 Å
Si ×2 at 0.3333 0.6667 0.4996; neighbours 4 C at 1.88 Å
C ×2 at 0.3333 0.6667 0.8754; neighbours 4 Si at 1.88 Å
Volume 20.5 Å³ per formula unit, formation energy -69 kJ/mol
Same arrangement of atoms: MgTe, BAs, ZnSe, InN

---

### Si8C3
Space group P-1 (No. 2), 44 atoms in the conventional cell
Cell: a = 5.116 Å, b = 11.623 Å, c = 11.705 Å, α = 111.55 °, β = 90.34 °, γ = 91.61 °
Si ×2 at 0.9519 0.9777 0.3223; neighbours 1 C at 1.92 Å, 3 Si at 2.36–2.66 Å
Si ×2 at 0.5635 0.9175 0.4143; neighbours 2 C at 1.89–1.93 Å, 3 Si at 2.32–2.64 Å
Si ×2 at 0.5034 0.7821 0.6140; neighbours 2 C at 1.90 Å, 3 Si at 2.39–2.58 Å
Si ×2 at 0.0325 0.7765 0.6008; neighbours 1 C at 2.00 Å, 4 Si at 2.37–2.66 Å
Si ×2 at 0.7023 0.5457 0.6720; neighbours 1 C at 1.89 Å, 3 Si at 2.36–2.41 Å
Si ×2 at 0.6429 0.6081 0.4155; neighbours 2 C at 1.90 Å, 3 Si at 2.31–2.58 Å
Si ×2 at 0.1773 0.7543 0.3882; neighbours 2 C at 1.90 Å, 3 Si at 2.37–2.64 Å
Si ×2 at 0.3820 0.7873 0.1612; neighbours 1 C at 1.89 Å, 3 Si at 2.33–2.45 Å
Si ×2 at 0.1871 0.0899 0.8852; neighbours 1 C at 1.85 Å, 2 Si at 2.36–2.43 Å
Si ×2 at 0.2458 0.8846 0.0252; neighbours 2 C at 1.89–1.93 Å, 4 Si at 2.38–2.49 Å
Si ×2 at 0.0989 0.6448 0.9975; neighbours 2 C at 1.83–1.95 Å, 3 Si at 2.25–2.48 Å
Si ×2 at 0.3097 0.3605 0.9343; neighbours 1 C at 1.89 Å, 3 Si at 2.25–2.49 Å
Si ×2 at 0.0320 0.4383 0.7292; neighbours 1 C at 1.95 Å, 3 Si at 2.31–2.37 Å
Si ×2 at 0.4848 0.6121 0.8634; neighbours 2 C at 1.90–1.93 Å, 3 Si at 2.38–2.49 Å
Si ×2 at 0.0536 0.8137 0.8141; neighbours 2 C at 1.84–1.91 Å, 3 Si at 2.37–2.49 Å
Si ×2 at 0.6293 0.9083 0.8198; neighbours 1 C at 1.90 Å, 3 Si at 2.39–2.49 Å
C ×2 at 0.2443 0.8762 0.3177; neighbours 4 Si at 1.89–1.93 Å
C ×2 at 0.5278 0.7704 0.4470; neighbours 4 Si at 1.89–1.91 Å
C ×2 at 0.7419 0.6518 0.5828; neighbours 4 Si at 1.89–2.00 Å
C ×2 at 0.2999 0.9446 0.8970; neighbours 4 Si at 1.85–1.91 Å
C ×2 at 0.2062 0.7237 0.8960; neighbours 4 Si at 1.83–1.93 Å
C ×2 at 0.2362 0.4921 0.8823; neighbours 4 Si at 1.89–1.95 Å
Volume 161.8 Å³ per formula unit, formation energy 469 kJ/mol

---

### SiC3
Space group Cm (No. 8), 8 atoms in the conventional cell
Cell: a = 5.611 Å, b = 2.715 Å, c = 7.063 Å, β = 106.09 °
Si ×2 at 0.1264 0.0000 0.9994; neighbours 3 C at 1.71–1.77 Å
C ×4 at 0.4672 0.2653 0.5003; neighbours 2 C at 1.27–1.44 Å
C ×2 at 0.4419 0.0000 0.0000; neighbours 3 Si at 1.71–1.77 Å
Volume 51.7 Å³ per formula unit, formation energy 369 kJ/mol

---

### Tb5Si3C
Space group P6_3/mcm (No. 193), 18 atoms in the conventional cell
Cell: a = 8.439 Å, c = 6.389 Å
Tb ×4 at 0.3333 0.6667 0.5000; neighbours 6 Si at 3.01 Å, 8 Tb at 3.19–3.73 Å
Tb ×6 at 0.7757 0.0000 0.2500; neighbours 2 C at 2.48 Å, 5 Si at 3.00–3.56 Å, 10 Tb at 3.28–3.73 Å
Si ×6 at 0.4099 0.0000 0.2500; neighbours 9 Tb at 3.00–3.56 Å
C ×2 at 0.0000 0.0000 0.5000; neighbours 6 Tb at 2.48 Å
Volume 197.0 Å³ per formula unit, formation energy -605 kJ/mol
Same arrangement of atoms: Lu5BSi3, Tb5BGe3, Sm5CuPb3, La5CuGe3

---

### Ti5Si3C
Space group P6_3/mcm (No. 193), 18 atoms in the conventional cell
Cell: a = 7.418 Å, c = 5.176 Å
Ti ×4 at 0.3333 0.6667 0.5000; neighbours 8 Ti at 2.59–3.19 Å, 6 Si at 2.60 Å
Ti ×6 at 0.2323 0.0000 0.7500; neighbours 2 C at 2.15 Å, 5 Si at 2.62–2.89 Å, 10 Ti at 2.98–3.19 Å
Si ×6 at 0.5935 0.0000 0.7500; neighbours 9 Ti at 2.60–2.89 Å
C ×2 at 0.0000 0.0000 0.5000; neighbours 6 Ti at 2.15 Å
Volume 123.3 Å³ per formula unit, formation energy -715 kJ/mol
Same arrangement of atoms: Al3Hf5N, Lu5NiPb3, La5Pb3C, La5ZnPb3

---

### Tm5Si3C
Space group P6_3/mcm (No. 193), 18 atoms in the conventional cell
Cell: a = 8.256 Å, c = 6.244 Å
Tm ×4 at 0.3333 0.6667 0.0000; neighbours 6 Si at 2.94 Å, 8 Tm at 3.12–3.65 Å
Tm ×6 at 0.0000 0.7761 0.7500; neighbours 2 C at 2.42 Å, 5 Si at 2.93–3.48 Å, 10 Tm at 3.20–3.65 Å
Si ×6 at 0.0000 0.4098 0.7500; neighbours 9 Tm at 2.93–3.48 Å
C ×2 at 0.0000 0.0000 0.0000; neighbours 6 Tm at 2.42 Å
Volume 184.3 Å³ per formula unit, formation energy -639 kJ/mol
Same arrangement of atoms: Y5Si3C, Tb5Si3C, La5CoPb3, Dy5BGe3